# Relaxed crystal structures (computed, ±0.07 eV/atom)

ThB4
Space group P4/mbm (No. 127), 20 atoms in the conventional cell
Cell: a = 7.226 Å, c = 4.104 Å
Th ×4 at 0.3156 0.8156 0.0000; neighbours 18 B at 2.77–3.09 Å, 7 Th at 3.74–4.10 Å
B ×4 at 0.0000 0.0000 0.2009; neighbours 5 B at 1.65–1.79 Å, 4 Th at 2.77 Å
B ×4 at 0.0896 0.5896 0.5000; neighbours 3 B at 1.74–1.83 Å, 6 Th at 2.93–3.09 Å
B ×8 at 0.1751 0.0393 0.5000; neighbours 5 B at 1.74–1.83 Å, 4 Th at 2.80–2.86 Å
Volume 53.6 Å³ per formula unit, formation energy -0.637 eV/atom
Same arrangement of atoms: DyB4, LuB4, CeB4, NdB4

Ti2B
Space group I4/m (No. 87), 12 atoms in the conventional cell
Cell: a = 5.613 Å, c = 4.839 Å
Ti ×8 at 0.3431 0.1792 0.5000; neighbours 4 B at 2.35–2.51 Å, 11 Ti at 2.67–3.07 Å
B ×4 at 0.0000 0.0000 0.3134; neighbours 1 B at 1.81 Å, 8 Ti at 2.35–2.51 Å
Volume 38.1 Å³ per formula unit, formation energy -0.445 eV/atom

TiB2
Space group P6/mmm (No. 191), 3 atoms in the conventional cell
Cell: a = 3.021 Å, c = 3.212 Å
Ti ×1 at 0.0000 0.0000 0.0000; neighbours 12 B at 2.37 Å, 8 Ti at 3.02–3.21 Å
B ×2 at 0.3333 0.6667 0.5000; neighbours 3 B at 1.74 Å, 6 Ti at 2.37 Å
Volume 25.4 Å³ per formula unit, formation energy -1.057 eV/atom
Same arrangement of atoms: ScB2, HfB2, FeB2, PrGa2

TiB
Space group Pnma (No. 62), 8 atoms in the conventional cell
Cell: a = 6.102 Å, b = 3.042 Å, c = 4.548 Å
Ti ×4 at 0.6776 0.2500 0.3775; neighbours 7 B at 2.35–2.54 Å, 10 Ti at 2.87–3.26 Å
B ×4 at 0.5298 0.2500 0.9003; neighbours 2 B at 1.81 Å, 7 Ti at 2.35–2.54 Å
Volume 21.1 Å³ per formula unit, formation energy -0.842 eV/atom

TiB12
Space group Fm-3m (No. 225), 52 atoms in the conventional cell
Cell: a = 7.333 Å
Ti ×4 at 0.5000 0.5000 0.0000; neighbours 24 B at 2.72 Å
B ×48 at 0.6698 0.8302 0.0000; neighbours 5 B at 1.66–1.76 Å, 2 Ti at 2.72 Å
Volume 98.6 Å³ per formula unit, formation energy -0.073 eV/atom
Same arrangement of atoms: TmB12, HfB12, ScB12, ErB12

TiVB4
Space group P6/mmm (No. 191), 6 atoms in the conventional cell
Cell: a = 3.005 Å, c = 6.238 Å
Ti ×1 at 0.0000 0.0000 0.0000; neighbours 12 B at 2.36 Å, 6 Ti at 3.01 Å, 2 V at 3.12 Å
V ×1 at 0.0000 0.0000 0.5000; neighbours 12 B at 2.31 Å, 6 V at 3.01 Å, 2 Ti at 3.12 Å
B ×4 at 0.3333 0.6667 0.7445; neighbours 3 B at 1.74 Å, 3 V at 2.31 Å, 3 Ti at 2.36 Å
Volume 48.8 Å³ per formula unit, formation energy -0.889 eV/atom
Same arrangement of atoms: VCrB4, CrMoB4, TaCrB4, TaVB4

TiWB2
Space group Amm2 (No. 38), 8 atoms in the conventional cell
Cell: a = 3.069 Å, b = 3.166 Å, c = 8.388 Å
Ti ×2 at 0.5000 0.0000 0.8535; neighbours 7 B at 2.32–2.46 Å, 6 W at 2.80–2.90 Å, 4 Ti at 3.07–3.17 Å
B ×2 at 0.5000 0.0000 0.5607; neighbours 2 B at 1.84 Å, 4 W at 2.32 Å, 3 Ti at 2.35–2.46 Å
B ×2 at 0.0000 0.5000 0.9389; neighbours 2 B at 1.84 Å, 4 Ti at 2.32 Å, 3 W at 2.36–2.45 Å
W ×2 at 0.0000 0.5000 0.6469; neighbours 7 B at 2.32–2.45 Å, 6 Ti at 2.80–2.90 Å, 4 W at 3.07–3.17 Å
Volume 40.8 Å³ per formula unit, formation energy -0.771 eV/atom

ZrTiB4
Space group P6/mmm (No. 191), 6 atoms in the conventional cell
Cell: a = 3.092 Å, c = 6.742 Å
Zr ×1 at 0.0000 0.0000 0.5000; neighbours 12 B at 2.53 Å, 6 Zr at 3.09 Å, 2 Ti at 3.37 Å
Ti ×1 at 0.0000 0.0000 0.0000; neighbours 12 B at 2.39 Å, 6 Ti at 3.09 Å, 2 Zr at 3.37 Å
B ×4 at 0.3333 0.6667 0.7653; neighbours 3 B at 1.79 Å, 3 Ti at 2.39 Å, 3 Zr at 2.53 Å
Volume 55.8 Å³ per formula unit, formation energy -1.050 eV/atom
Same arrangement of atoms: TaCrB4, BaSrGa4, ZrNbB4, HfTaB4